Relaxed crystal structures (calculated, from a machine-learned potential, ±0.9 kcal/mol per atom)

Mo2P3O13
Space group P2_1/c (No. 14), 72 atoms in the conventional cell
Cell: a = 6.344 Å, b = 22.186 Å, c = 8.472 Å, β = 126.56 °
Mo ×4; neighbours 6 O at 1.66–2.05 Å
Mo ×4; neighbours 6 O at 1.66–2.16 Å
P ×4; neighbours 4 O at 1.49–1.57 Å
P ×4; neighbours 4 O at 1.50–1.62 Å
P ×4; neighbours 4 O at 1.50–1.55 Å
O ×4; neighbours 1 P at 1.50 Å, 1 Mo at 2.03 Å
O ×4; neighbours 1 P at 1.53 Å, 1 Mo at 1.99 Å
O ×4; neighbours 1 P at 1.49 Å, 1 Mo at 1.99 Å
O ×4; neighbours 1 P at 1.51 Å, 1 Mo at 2.05 Å
O ×4; neighbours 1 P at 1.50 Å, 1 Mo at 2.16 Å
O ×4; neighbours 2 P at 1.57–1.62 Å
O ×4; neighbours 1 P at 1.55 Å, 1 Mo at 1.92 Å
O ×4; neighbours 1 P at 1.50 Å, 1 Mo at 2.05 Å
O ×4; neighbours 1 P at 1.51 Å, 1 Mo at 1.98 Å
O ×4; neighbours 1 P at 1.53 Å, 1 Mo at 1.97 Å
O ×4; neighbours 1 Mo at 1.66 Å
O ×4; neighbours 1 Mo at 1.66 Å
O ×4; neighbours 1 P at 1.55 Å, 1 Mo at 1.94 Å
Volume 239.5 Å³ per formula unit, formation energy -925 kcal/mol

Mn9P16O56
Space group P1 (No. 1), 81 atoms in the conventional cell
Cell: a = 9.424 Å, b = 10.706 Å, c = 12.320 Å, α = 101.27 °, β = 111.33 °, γ = 109.00 °
Mn: neighbours 5 to 6 O at 1.81–2.60 Å
P: neighbours 4 O at 1.44–1.64 Å
O: neighbours 1 to 2 P at 1.44–1.64 Å, 0 to 2 Mn at 1.81–2.60 Å
Volume 1022.9 Å³ per formula unit, formation energy -4098 kcal/mol

PaInO4
Space group I4_1/amd (No. 141), 24 atoms in the conventional cell
Cell: a = 5.254 Å, c = 10.596 Å
Pa ×4; neighbours 8 O at 2.27 Å
In ×4; neighbours 8 O at 2.29 Å
O ×16; neighbours 2 Pa at 2.27 Å, 2 In at 2.29 Å
Volume 73.1 Å³ per formula unit, formation energy -418 kcal/mol

Na10In4Sn4Si7S5O48
Space group P1 (No. 1), 234 atoms in the conventional cell
Cell: a = 8.885 Å, b = 15.309 Å, c = 22.293 Å, α = 88.86 °, β = 89.66 °, γ = 89.99 °
Na: neighbours 5 to 8 O at 2.20–3.04 Å
In: neighbours 6 O at 2.00–2.52 Å
Si: neighbours 4 O at 1.58–1.67 Å
Sn: neighbours 6 O at 1.91–2.31 Å
S: neighbours 4 O at 1.44–1.50 Å
O: neighbours 0 to 1 S at 1.44–1.50 Å, 0 to 1 In at 2.00–2.52 Å, 0 to 4 Na at 2.20–3.04 Å, 0 to 1 Si at 1.58–1.67 Å, 0 to 1 Sn at 1.91–2.31 Å
Volume 1010.5 Å³ per formula unit, formation energy -3981 kcal/mol